# Relaxed crystal structures (computed, ±5 kJ/mol per atom)

### Co2ClO3
Space group R-3m (No. 166), 36 atoms in the conventional cell
Cell: a = 6.004 Å, c = 13.213 Å
Co ×3 at 0.3333 0.6667 0.1667
Co ×9 at 0.1667 0.3333 0.3333
Cl ×6 at 0.3333 0.6667 0.8901
O ×18 at 0.6070 0.8035 0.0737
Volume 68.8 Å³ per formula unit, formation energy -512 kJ/mol

### Li2CO3
Space group P6_3/mcm (No. 193), 12 atoms in the conventional cell
Cell: a = 4.562 Å, c = 5.267 Å
Li ×4 at 0.6667 0.3333 0.5000
C ×2 at 0.0000 0.0000 0.7500
O ×6 at 0.0000 0.2821 0.2500
Volume 47.5 Å³ per formula unit, formation energy -1200 kJ/mol

### Na2CoN4O12
Space group P2_1/c (No. 14), 76 atoms in the conventional cell
Cell: a = 10.641 Å, b = 7.669 Å, c = 15.084 Å, β = 130.00 °
Na ×4 at 0.3694 0.1697 0.8282
Na ×4 at 0.1595 0.8506 0.1571
Co ×4 at 0.7676 0.0421 0.5279
N ×4 at 0.5424 0.9590 0.3095
N ×4 at 0.9786 0.7597 0.9070
N ×4 at 0.6801 0.2203 0.1148
N ×4 at 0.8443 0.7769 0.0948
O ×4 at 0.5742 0.0839 0.7900
O ×4 at 0.6872 0.9269 0.3535
O ×4 at 0.8910 0.9264 0.1220
O ×4 at 0.3796 0.6687 0.4822
O ×4 at 0.8771 0.2781 0.9991
O ×4 at 0.0700 0.1876 0.6833
O ×4 at 0.2922 0.2233 0.4385
O ×4 at 0.5218 0.0383 0.3737
O ×4 at 0.1047 0.3639 0.5883
O ×4 at 0.3317 0.6409 0.3195
O ×4 at 0.0662 0.1602 0.4015
O ×4 at 0.2392 0.8644 0.3489
Volume 235.7 Å³ per formula unit, formation energy -1399 kJ/mol

### Hf6CoGa2
Space group P-62m (No. 189), 9 atoms in the conventional cell
Cell: a = 7.733 Å, c = 3.313 Å
Hf ×3 at 0.0000 0.7488 0.5000
Hf ×3 at 0.0000 0.4000 0.0000
Ga ×2 at 0.3333 0.6667 0.5000
Co ×1 at 0.0000 0.0000 0.0000
Volume 171.6 Å³ per formula unit, formation energy -374 kJ/mol
Same arrangement of atoms: Hf6CoAl2, Zr6FeGa2, Hf6FeAl2, Zr6FeSn2

### AlP2I9
Space group Pbca (No. 61), 96 atoms in the conventional cell
Cell: a = 10.730 Å, b = 18.130 Å, c = 20.116 Å
Al ×8 at 0.8617 0.2217 0.3798
P ×8 at 0.8042 0.9981 0.1283
P ×8 at 0.6664 0.9256 0.0774
I ×8 at 0.9869 0.2312 0.4859
I ×8 at 0.7049 0.3843 0.8918
I ×8 at 0.9877 0.0061 0.4014
I ×8 at 0.1535 0.8357 0.3332
I ×8 at 0.9976 0.5701 0.6311
I ×8 at 0.2532 0.0383 0.2612
I ×8 at 0.3305 0.1050 0.4406
I ×8 at 0.0024 0.2047 0.2812
I ×8 at 0.7305 0.3372 0.3642
Volume 489.1 Å³ per formula unit, formation energy -378 kJ/mol

### ErRhB4
Space group Pbam (No. 55), 24 atoms in the conventional cell
Cell: a = 5.920 Å, b = 11.476 Å, c = 3.503 Å
Er ×4 at 0.6308 0.6490 0.5000
B ×4 at 0.2921 0.6866 0.0000
B ×4 at 0.3647 0.5310 0.0000
B ×4 at 0.5231 0.1927 0.0000
B ×4 at 0.6132 0.0473 0.0000
Rh ×4 at 0.1416 0.5944 0.5000
Volume 59.5 Å³ per formula unit, formation energy -387 kJ/mol

### TlPrO3
Space group Pm-3m (No. 221), 5 atoms in the conventional cell
Cell: a = 4.293 Å
Pr ×1 at 0.0000 0.0000 0.0000
Tl ×1 at 0.5000 0.5000 0.5000
O ×3 at 0.0000 0.0000 0.5000
Volume 79.1 Å³ per formula unit, formation energy -932 kJ/mol
Same arrangement of atoms: SrErO3, CoPaO3, KAuF3, PbRuO3

### LiFeF3
Space group R3 (No. 146), 60 atoms in the conventional cell
Cell: a = 8.462 Å, c = 10.360 Å
Li ×9 at 0.3364 0.9197 0.5417
Li ×3 at 0.6667 0.3333 0.7103
Fe ×9 at 0.3840 0.4427 0.7785
Fe ×3 at 0.0000 0.0000 0.6640
F ×9 at 0.8315 0.0281 0.7957
F ×9 at 0.6242 0.4909 0.8650
F ×9 at 0.5525 0.7096 0.7182
F ×9 at 0.5040 0.3927 0.6224
Volume 53.5 Å³ per formula unit, formation energy -1313 kJ/mol